Relaxed crystal structures (computed, machine-learned potential, ±5 kJ/mol per atom)

### Sr4Pd
Space group P2/m (No. 10), 5 atoms in the conventional cell
Cell: a = 7.057 Å, b = 4.365 Å, c = 7.321 Å, β = 90.34 °
Sr ×2 at 0.7388 0.5000 0.6678
Sr ×2 at 0.2485 0.0000 0.8271
Pd ×1 at 0.5000 0.0000 0.5000
Volume 225.5 Å³ per formula unit, formation energy -119 kJ/mol

### SrPd2
Space group Fd-3m (No. 227), 24 atoms in the conventional cell, origin choice 2
Cell: a = 7.798 Å
Sr ×8 at 0.1250 0.6250 0.1250
Pd ×16 at 0.2500 0.0000 0.2500
Volume 59.3 Å³ per formula unit, formation energy -180 kJ/mol
Same arrangement of atoms: NpMn2, Cr2Fe, Be2Nb, NdFe2

### SrPd5
Space group P6/mmm (No. 191), 6 atoms in the conventional cell
Cell: a = 5.362 Å, c = 4.368 Å
Sr ×1 at 0.0000 0.0000 0.0000
Pd ×2 at 0.6667 0.3333 0.0000
Pd ×3 at 0.5000 0.0000 0.5000
Volume 108.8 Å³ per formula unit, formation energy -189 kJ/mol
Same arrangement of atoms: YbNi5, YCu5, SmCu5, LaPt5